Relaxed crystal structures (calculated, ±0.05 eV/atom)

### SrCrBiSnO6
Space group P1 (No. 1), 10 atoms in the conventional cell
Cell: a = 5.566 Å, b = 5.612 Å, c = 5.614 Å, α = 60.53 °, β = 89.96 °, γ = 60.35 °
Sr ×1 at 0.7605 0.4956 0.2622; neighbours 12 O at 2.52–3.19 Å
Cr ×1 at 0.0068 0.9996 0.9947; neighbours 6 O at 1.94–2.01 Å
Sn ×1 at 0.4995 0.9954 0.5113; neighbours 6 O at 2.00–2.09 Å
Bi ×1 at 0.3362 0.4256 0.8433; neighbours 6 O at 2.27–2.56 Å
O ×1 at 0.1973 0.9965 0.7055; neighbours 1 Cr at 1.94 Å, 1 Sn at 2.00 Å, 2 Sr at 2.52–3.19 Å, 1 Bi at 2.56 Å
O ×1 at 0.7434 0.0531 0.2373; neighbours 1 Cr at 2.01 Å, 1 Sn at 2.06 Å, 1 Bi at 2.27 Å, 2 Sr at 2.60–3.02 Å
O ×1 at 0.2871 0.0176 0.1865; neighbours 1 Cr at 1.97 Å, 1 Sn at 2.09 Å, 1 Bi at 2.30 Å, 2 Sr at 2.62–3.05 Å
O ×1 at 0.6966 0.0124 0.7960; neighbours 1 Sn at 2.01 Å, 1 Cr at 2.01 Å, 1 Bi at 2.34 Å, 2 Sr at 2.63–3.07 Å
O ×1 at 0.2436 0.5090 0.2165; neighbours 1 Cr at 1.98 Å, 1 Sn at 2.08 Å, 1 Bi at 2.37 Å, 2 Sr at 2.74–2.85 Å
O ×1 at 0.7289 0.4951 0.7467; neighbours 1 Cr at 2.00 Å, 1 Sn at 2.02 Å, 1 Bi at 2.42 Å, 2 Sr at 2.72–2.90 Å
Volume 125.7 Å³ per formula unit, formation energy -2.156 eV/atom

### MgVCl2O
Space group P1 (No. 1), 5 atoms in the conventional cell
Cell: a = 3.606 Å, b = 3.738 Å, c = 9.537 Å, α = 100.97 °, β = 100.53 °, γ = 90.02 °
Mg ×1 at 0.7635 0.7527 0.5104; neighbours 4 Cl at 2.32 Å
V ×1 at 0.0311 0.0173 0.9971; neighbours 2 O at 1.82 Å
Cl ×1 at 0.8353 0.3252 0.6599; neighbours 2 Mg at 2.32 Å
Cl ×1 at 0.1869 0.6766 0.3518; neighbours 2 Mg at 2.32 Å
O ×1 at 0.5183 0.9682 0.9709; neighbours 2 V at 1.82 Å
Volume 124.0 Å³ per formula unit, formation energy -1.570 eV/atom

### ErCr2Si2
Space group I4/mmm (No. 139), 10 atoms in the conventional cell
Cell: a = 3.849 Å, c = 10.658 Å
Er ×2 at 0.0000 0.0000 0.0000; neighbours 8 Si at 2.97 Å, 8 Cr at 3.29 Å, 4 Er at 3.85 Å
Cr ×4 at 0.5000 0.0000 0.7500; neighbours 4 Si at 2.42 Å, 4 Cr at 2.72 Å, 4 Er at 3.29 Å
Si ×4 at 0.0000 0.0000 0.6124; neighbours 1 Si at 2.40 Å, 4 Cr at 2.42 Å, 4 Er at 2.97 Å
Volume 79.0 Å³ per formula unit, formation energy -0.481 eV/atom

### MgMn6O5F7
Space group P1 (No. 1), 19 atoms in the conventional cell
Cell: a = 5.762 Å, b = 6.010 Å, c = 7.249 Å, α = 68.76 °, β = 74.34 °, γ = 77.65 °
Mg ×1 at 0.0282 0.5043 0.4849; neighbours 4 F at 1.91–2.16 Å, 2 O at 2.01–2.03 Å
Mn ×1 at 0.3589 0.3050 0.1556; neighbours 4 F at 2.07–2.22 Å, 2 O at 2.11–2.29 Å
Mn ×1 at 0.6040 0.6927 0.3073; neighbours 3 O at 2.02–2.22 Å, 2 F at 2.06–2.30 Å
Mn ×1 at 0.4095 0.2471 0.6885; neighbours 3 O at 1.85–1.90 Å, 2 F at 2.23–2.29 Å
Mn ×1 at 0.6800 0.6894 0.8441; neighbours 2 O at 1.83 Å, 4 F at 1.95–2.17 Å
Mn ×1 at 0.9725 0.9973 0.4770; neighbours 2 O at 2.03 Å, 4 F at 2.05–2.30 Å
Mn ×1 at 0.0215 0.9650 0.0051; neighbours 3 O at 1.87–1.93 Å, 2 F at 2.05–2.20 Å
O ×1 at 0.3901 0.4210 0.4146; neighbours 3 Mn at 1.90–2.29 Å, 1 Mg at 2.01 Å
O ×1 at 0.7651 0.8116 0.0108; neighbours 3 Mn at 1.83–2.02 Å
O ×1 at 0.9395 0.8320 0.2877; neighbours 3 Mn at 1.87–2.22 Å, 1 Mg at 2.03 Å
O ×1 at 0.2738 0.1532 0.9649; neighbours 3 Mn at 1.86–2.11 Å
O ×1 at 0.6326 0.9857 0.6546; neighbours 3 Mn at 1.83–2.03 Å
F ×1 at 0.3522 0.9672 0.3729; neighbours 3 Mn at 2.06–2.10 Å
F ×1 at 0.0527 0.6359 0.6814; neighbours 1 Mg at 1.91 Å, 2 Mn at 2.17 Å
F ×1 at 0.0545 0.1452 0.7008; neighbours 3 Mn at 2.05–2.30 Å, 1 Mg at 2.16 Å
F ×1 at 0.6620 0.5215 0.6339; neighbours 1 Mg at 2.09 Å, 3 Mn at 2.14–2.30 Å
F ×1 at 0.9719 0.3555 0.3114; neighbours 1 Mg at 1.91 Å, 2 Mn at 2.05–2.22 Å
F ×1 at 0.3110 0.6676 0.9728; neighbours 3 Mn at 2.09–2.20 Å
F ×1 at 0.7180 0.3528 0.0133; neighbours 2 Mn at 1.95–2.08 Å
Volume 223.4 Å³ per formula unit, formation energy -2.520 eV/atom